Crystal structures (calculated, ±0.05 eV per atom)

Mg2Sn
Space group Cmcm (No. 63), 12 atoms in the conventional cell
Cell: a = 3.260 Å, b = 16.136 Å, c = 5.281 Å
Mg ×4 at 0.5000 0.8957 0.2500; neighbours 6 Sn at 3.15–3.17 Å, 6 Mg at 3.18–3.30 Å
Mg ×4 at 0.0000 0.7265 0.2500; neighbours 2 Sn at 3.10 Å, 10 Mg at 3.18–3.30 Å
Sn ×4 at 0.5000 0.5630 0.2500; neighbours 8 Mg at 3.10–3.17 Å, 4 Sn at 3.26–3.33 Å
Volume 69.5 Å³ per formula unit, formation energy -0.20 eV per formula unit

---

Mg3Sn
Space group Pmm2 (No. 25), 4 atoms in the conventional cell
Cell: a = 3.296 Å, b = 5.131 Å, c = 5.376 Å
Mg ×1 at 0.5000 0.5000 0.6712; neighbours 4 Sn at 3.14–3.17 Å, 8 Mg at 3.15–3.30 Å
Mg ×1 at 0.5000 0.0000 0.3313; neighbours 8 Mg at 3.14–3.30 Å, 4 Sn at 3.17 Å
Mg ×1 at 0.0000 0.0000 0.8294; neighbours 10 Mg at 3.14–3.30 Å, 2 Sn at 3.15 Å
Sn ×1 at 0.0000 0.5000 0.1680; neighbours 10 Mg at 3.14–3.17 Å, 2 Sn at 3.30 Å
Volume 90.9 Å³ per formula unit, formation energy -0.30 eV per formula unit

* * *

Crystal structure (±0.05 eV/atom)

MgSn2
Space group R32 (No. 155), 18 atoms in the conventional cell
Cell: a = 5.722 Å, c = 15.560 Å
Mg ×6 at 0.3333 0.6667 0.8373; neighbours 9 Sn at 3.18–3.30 Å, 3 Mg at 3.31 Å
Sn ×9 at 0.6590 0.9923 0.6667; neighbours 4 Mg at 3.18–3.24 Å, 8 Sn at 3.23–3.34 Å
Sn ×3 at 0.6667 0.3333 0.8333; neighbours 6 Sn at 3.23 Å, 6 Mg at 3.30 Å
Volume 73.5 Å³ per formula unit, formation energy -0.012 eV/atom